Reactions of solids, 0 K (computed)

3 BaSe + La2Te3 → 3 BaTe + La2Se3
Formation energies (kcal/mol): BaSe -110.4; La2Te3 -210.9; BaTe -96.9; La2Se3 -265.5.
ΔE = 3×(-96.9) + 1×(-265.5) − 3×(-110.4) − 1×(-210.9) ≈ -14 ± 8 kcal/mol

4 GaCl3 + 3 HfF4 → 4 GaF3 + 3 HfCl4
Formation energies (kcal/mol): GaCl3 -124.8; HfF4 -463.9; GaF3 -271.3; HfCl4 -239.8.
ΔE = 4×(-271.3) + 3×(-239.8) − 4×(-124.8) − 3×(-463.9) ≈ 86 ± 5 kcal/mol


Isostructural BaM2Se4, M = Sm, Gd, Dy, Er, Tm and Lu, Pnma (No. 62) (±0.7 kcal/mol per atom)

{"compound": "BaSm2Se4", "a (Å)": "12.687", "b (Å)": "4.254", "c (Å)": "15.256", "volume per formula unit (Å³)": "205.9", "M–Se distance (Å)": "2.86", "energy of formation (kcal/mol)": "-366"}
{"compound": "BaGd2Se4", "a (Å)": "12.703", "b (Å)": "4.201", "c (Å)": "15.165", "volume per formula unit (Å³)": "202.3", "M–Se distance (Å)": "2.84", "energy of formation (kcal/mol)": "-366"}
{"compound": "BaDy2Se4", "a (Å)": "12.642", "b (Å)": "4.191", "c (Å)": "15.048", "volume per formula unit (Å³)": "199.3", "M–Se distance (Å)": "2.82", "energy of formation (kcal/mol)": "-372"}
{"compound": "BaEr2Se4", "a (Å)": "12.611", "b (Å)": "4.161", "c (Å)": "14.958", "volume per formula unit (Å³)": "196.3", "M–Se distance (Å)": "2.80", "energy of formation (kcal/mol)": "-373"}
{"compound": "BaTm2Se4", "a (Å)": "12.593", "b (Å)": "4.146", "c (Å)": "14.921", "volume per formula unit (Å³)": "194.8", "M–Se distance (Å)": "2.79", "energy of formation (kcal/mol)": "-370"}
{"compound": "BaLu2Se4", "a (Å)": "12.570", "b (Å)": "4.096", "c (Å)": "14.842", "volume per formula unit (Å³)": "191.0", "M–Se distance (Å)": "2.76", "energy of formation (kcal/mol)": "-366"}